Crystal structures (computed, from a machine-learned potential, ±0.7 kcal/mol per atom)

Li4MnFe4Ti4O18
Space group Pbam (No. 55), 62 atoms in the conventional cell
Cell: a = 9.126 Å, b = 24.575 Å, c = 2.889 Å
Li ×4 at 0.6997 0.4901 0.0000; neighbours 5 O at 2.08–2.11 Å
Li ×4 at 0.6697 0.6860 0.0000; neighbours 4 O at 2.11–2.22 Å
Ti ×4 at 0.4874 0.5964 0.0000; neighbours 6 O at 1.87–2.05 Å, 2 Ti at 2.89 Å
Ti ×4 at 0.6848 0.3130 0.5000; neighbours 6 O at 1.90–2.08 Å, 2 Ti at 2.89 Å
Mn ×2 at 0.5000 0.0000 0.0000; neighbours 6 O at 1.89–1.92 Å
Fe ×4 at 0.4717 0.8053 0.0000; neighbours 5 O at 1.91–1.99 Å
Fe ×4 at 0.6624 0.0856 0.5000; neighbours 6 O at 1.95–2.11 Å
O ×4 at 0.4791 0.9234 0.0000; neighbours 1 Mn at 1.89 Å, 2 Fe at 1.95 Å
O ×4 at 0.5766 0.4471 0.5000; neighbours 2 Ti at 1.89 Å, 2 Li at 2.11 Å
O ×4 at 0.5249 0.6537 0.5000; neighbours 3 Ti at 2.05–2.08 Å, 2 Li at 2.11 Å
O ×4 at 0.6546 0.1649 0.5000; neighbours 3 Fe at 1.95–1.99 Å, 2 Li at 2.22 Å
O ×4 at 0.6289 0.2627 0.0000; neighbours 1 Fe at 1.91 Å, 2 Ti at 1.97 Å
O ×4 at 0.6391 0.0001 0.5000; neighbours 2 Mn at 1.92 Å, 2 Li at 2.08 Å, 1 Fe at 2.11 Å
O ×4 at 0.6138 0.7926 0.5000; neighbours 1 Ti at 1.90 Å, 2 Fe at 1.97 Å
O ×4 at 0.7076 0.3625 0.0000; neighbours 3 Ti at 1.90–2.05 Å
O ×4 at 0.6844 0.5759 0.0000; neighbours 1 Ti at 1.87 Å, 2 Fe at 2.02 Å, 1 Li at 2.11 Å
Volume 323.9 Å³ per formula unit, formation energy −1718 kcal/mol

---

LiFeMo2O8
Space group P-1 (No. 2), 24 atoms in the conventional cell
Cell: a = 6.731 Å, b = 7.160 Å, c = 7.187 Å, α = 90.75 °, β = 105.56 °, γ = 110.15 °
Li ×2 at 0.2299 0.7442 0.5548; neighbours 5 O at 1.99–2.22 Å
Fe ×2 at 0.6006 0.6815 0.9004; neighbours 6 O at 1.94–2.04 Å
Mo ×2 at 0.1792 0.7736 0.0413; neighbours 4 O at 1.74–1.78 Å
Mo ×2 at 0.6655 0.7075 0.4243; neighbours 6 O at 1.71–2.53 Å
O ×2 at 0.4153 0.3829 0.8407; neighbours 1 Mo at 1.87 Å, 2 Fe at 1.94–2.04 Å
O ×2 at 0.7725 0.9683 0.9468; neighbours 1 Mo at 1.76 Å, 1 Fe at 1.95 Å
O ×2 at 0.2894 0.7313 0.2786; neighbours 2 Mo at 1.74–2.53 Å, 1 Li at 2.13 Å
O ×2 at 0.1121 0.3602 0.0441; neighbours 1 Mo at 1.78 Å, 1 Fe at 1.99 Å
O ×2 at 0.3159 0.7339 0.8718; neighbours 1 Mo at 1.78 Å, 1 Fe at 2.04 Å, 1 Li at 2.20 Å
O ×2 at 0.4820 0.3531 0.3830; neighbours 2 Mo at 1.88–2.38 Å, 1 Fe at 1.95 Å, 1 Li at 2.22 Å
O ×2 at 0.0936 0.3360 0.4836; neighbours 1 Mo at 1.72 Å, 1 Li at 1.99 Å
O ×2 at 0.7440 0.9620 0.4320; neighbours 1 Mo at 1.71 Å, 1 Li at 2.05 Å
Volume 155.6 Å³ per formula unit, formation energy −553 kcal/mol